Relaxed crystal structures (computed, ±0.03 eV per atom)

### Li5Mn8Fe11O32
Space group P1 (No. 1), 56 atoms in the conventional cell
Cell: a = 5.838 Å, b = 5.900 Å, c = 19.418 Å, α = 97.63 °, β = 90.42 °, γ = 119.46 °
Li ×1 at 0.3539 0.6938 0.0317; neighbours 4 O at 1.95–2.03 Å
Li ×1 at 0.3961 0.8032 0.2173; neighbours 4 O at 1.95–2.02 Å
Li ×1 at 0.1385 0.3057 0.4743; neighbours 4 O at 1.93–2.07 Å
Li ×1 at 0.8360 0.6708 0.5259; neighbours 4 O at 1.94–2.03 Å
Li ×1 at 0.6033 0.1940 0.7780; neighbours 4 O at 1.95–1.99 Å
Mn ×1 at 0.3752 0.2432 0.1249; neighbours 6 O at 1.88–2.17 Å
Mn ×1 at 0.0139 0.0172 0.0044; neighbours 6 O at 1.87–2.01 Å
Mn ×1 at 0.1311 0.7614 0.3764; neighbours 6 O at 1.89–2.02 Å
Mn ×1 at 0.7465 0.4968 0.2472; neighbours 6 O at 1.90–2.22 Å
Mn ×1 at 0.8589 0.2284 0.6230; neighbours 6 O at 1.90–2.23 Å
Mn ×1 at 0.4878 0.9852 0.5001; neighbours 6 O at 1.85–1.97 Å
Mn ×1 at 0.2525 0.5015 0.7519; neighbours 6 O at 1.89–2.21 Å
Mn ×1 at 0.6310 0.7620 0.8760; neighbours 6 O at 1.88–2.18 Å
Fe ×1 at 0.8684 0.2452 0.1260; neighbours 6 O at 1.95–2.06 Å
Fe ×1 at 0.8737 0.7483 0.1256; neighbours 6 O at 1.98–2.04 Å
Fe ×1 at 0.1000 0.1989 0.2827; neighbours 4 O at 1.85–1.93 Å
Fe ×1 at 0.3645 0.7366 0.6211; neighbours 6 O at 1.97–2.09 Å
Fe ×1 at 0.3619 0.2282 0.6221; neighbours 6 O at 1.97–2.10 Å
Fe ×1 at 0.6273 0.7606 0.3772; neighbours 6 O at 1.97–2.09 Å
Fe ×1 at 0.6245 0.2518 0.3784; neighbours 6 O at 1.96–2.10 Å
Fe ×1 at 0.8973 0.8025 0.7211; neighbours 4 O at 1.88–1.92 Å
Fe ×1 at 0.1501 0.7652 0.8752; neighbours 6 O at 1.93–2.09 Å
Fe ×1 at 0.1410 0.2708 0.8743; neighbours 6 O at 1.94–2.07 Å
Fe ×1 at 0.6713 0.3303 0.9682; neighbours 4 O at 1.84–1.94 Å
O ×1 at 0.1793 0.9054 0.0642; neighbours 2 Mn at 1.88–1.95 Å, 1 Li at 2.01 Å, 1 Fe at 2.04 Å
O ×1 at 0.1807 0.3391 0.0654; neighbours 2 Mn at 1.88–1.93 Å, 1 Li at 2.03 Å, 1 Fe at 2.06 Å
O ×1 at 0.4652 0.3969 0.3122; neighbours 3 Fe at 1.90–2.09 Å, 1 Mn at 1.98 Å
O ×1 at 0.0381 0.1068 0.1866; neighbours 3 Fe at 1.85–2.03 Å, 1 Mn at 2.17 Å
O ×1 at 0.7350 0.9017 0.0614; neighbours 1 Mn at 1.87 Å, 1 Li at 1.97 Å, 2 Fe at 2.01 Å
O ×1 at 0.4281 0.8846 0.3223; neighbours 1 Mn at 1.90 Å, 2 Fe at 2.01 Å, 1 Li at 2.02 Å
O ×1 at 0.7128 0.3944 0.0638; neighbours 3 Fe at 1.84–2.03 Å, 1 Mn at 2.16 Å
O ×1 at 0.0212 0.5976 0.1861; neighbours 1 Mn at 1.90 Å, 1 Li at 1.95 Å, 2 Fe at 1.98–2.00 Å
O ×1 at 0.3112 0.6562 0.4344; neighbours 2 Mn at 1.89–1.95 Å, 1 Fe at 2.03 Å, 1 Li at 2.07 Å
O ×1 at 0.5576 0.1305 0.1786; neighbours 2 Mn at 1.88–2.13 Å, 1 Li at 1.95 Å, 1 Fe at 1.95 Å
O ×1 at 0.3114 0.0918 0.4354; neighbours 2 Mn at 1.89–1.97 Å, 1 Fe at 2.02 Å, 1 Li at 2.05 Å
O ×1 at 0.5651 0.5879 0.1828; neighbours 2 Mn at 1.92–1.95 Å, 1 Fe at 2.00 Å, 1 Li at 2.01 Å
O ×1 at 0.9381 0.4061 0.3150; neighbours 2 Fe at 1.93–2.10 Å, 2 Mn at 2.01 Å
O ×1 at 0.9441 0.8788 0.3191; neighbours 2 Fe at 1.89–2.04 Å, 2 Mn at 1.96–2.22 Å
O ×1 at 0.2097 0.8807 0.5600; neighbours 1 Mn at 1.90 Å, 1 Li at 1.96 Å, 2 Fe at 1.99 Å
O ×1 at 0.8189 0.6206 0.4248; neighbours 1 Mn at 1.91 Å, 1 Li at 1.94 Å, 2 Fe at 1.97 Å
O ×1 at 0.1699 0.3676 0.5748; neighbours 1 Mn at 1.90 Å, 1 Li at 1.93 Å, 2 Fe at 1.97 Å
O ×1 at 0.7677 0.1017 0.4389; neighbours 1 Mn at 1.92 Å, 1 Li at 1.95 Å, 2 Fe at 1.96 Å
O ×1 at 0.0501 0.1159 0.6828; neighbours 2 Fe at 1.88–2.05 Å, 2 Mn at 1.99–2.21 Å
O ×1 at 0.0765 0.6196 0.6908; neighbours 2 Fe at 1.89–2.07 Å, 2 Mn at 1.96–2.23 Å
O ×1 at 0.4197 0.3857 0.8111; neighbours 2 Mn at 1.89–2.14 Å, 1 Fe at 1.94 Å, 1 Li at 1.96 Å
O ×1 at 0.6430 0.8572 0.5559; neighbours 2 Mn at 1.85–2.14 Å, 1 Li at 1.97 Å, 1 Fe at 1.97 Å
O ×1 at 0.6588 0.3168 0.5600; neighbours 2 Mn at 1.91–1.97 Å, 1 Fe at 2.01 Å, 1 Li at 2.03 Å
O ×1 at 0.4532 0.8763 0.8209; neighbours 2 Mn at 1.88–2.17 Å, 1 Fe at 1.93 Å, 1 Li at 1.95 Å
O ×1 at 0.9792 0.4117 0.8156; neighbours 1 Mn at 1.93 Å, 2 Fe at 1.97–2.00 Å, 1 Li at 1.99 Å
O ×1 at 0.3328 0.6325 0.9303; neighbours 1 Mn at 1.91 Å, 1 Li at 1.95 Å, 2 Fe at 1.98–2.00 Å
O ×1 at 0.5598 0.1043 0.6758; neighbours 1 Mn at 1.90 Å, 1 Li at 1.97 Å, 2 Fe at 1.99–2.02 Å
O ×1 at 0.9415 0.8899 0.8209; neighbours 3 Fe at 1.92–2.07 Å, 1 Mn at 1.97 Å
O ×1 at 0.2996 0.1247 0.9399; neighbours 3 Fe at 1.92–2.07 Å, 1 Mn at 1.99 Å
O ×1 at 0.5350 0.5974 0.6867; neighbours 3 Fe at 1.91–2.10 Å, 1 Mn at 1.99 Å
O ×1 at 0.8389 0.6733 0.9386; neighbours 2 Fe at 1.94–2.09 Å, 2 Mn at 2.00 Å
O ×1 at 0.8532 0.1445 0.9422; neighbours 2 Fe at 1.90–2.04 Å, 2 Mn at 1.95–2.18 Å
Volume 575.1 Å³ per formula unit, formation energy -106.82 eV per formula unit

---

### Li2Mn3FeO8
Space group Cm (No. 8), 28 atoms in the conventional cell
Cell: a = 10.079 Å, b = 5.698 Å, c = 5.685 Å, β = 123.47 °
Li ×2 at 0.8909 0.0000 0.1326; neighbours 4 O at 1.91–1.99 Å
Li ×2 at 0.9996 0.5000 0.4959; neighbours 6 O at 2.00–2.08 Å
Mn ×2 at 0.5005 0.0000 0.0054; neighbours 6 O at 1.88–2.19 Å
Mn ×4 at 0.7452 0.2431 0.4954; neighbours 6 O at 1.83–1.97 Å, 1 Mn at 2.77 Å
Fe ×2 at 0.6099 0.5000 0.8723; neighbours 4 O at 1.87–1.93 Å
O ×2 at 0.7576 0.0000 0.2863; neighbours 3 Mn at 1.87–2.17 Å, 1 Li at 1.97 Å
O ×4 at 0.5277 0.2327 0.2632; neighbours 2 Mn at 1.83–1.88 Å, 2 Li at 1.91–2.00 Å
O ×2 at 0.7454 0.0000 0.7145; neighbours 2 Mn at 1.86 Å, 2 Li at 1.99–2.07 Å
O ×2 at 0.7523 0.5000 0.2721; neighbours 1 Fe at 1.90 Å, 2 Mn at 1.96 Å, 1 Li at 2.08 Å
O ×4 at 0.9785 0.7357 0.7408; neighbours 1 Fe at 1.87 Å, 2 Mn at 1.94–1.97 Å, 1 Li at 2.03 Å
O ×2 at 0.7412 0.5000 0.7221; neighbours 1 Fe at 1.93 Å, 3 Mn at 1.96–2.19 Å
Volume 136.2 Å³ per formula unit, formation energy -27.98 eV per formula unit

---

### Li2Mn2FeO6
Space group P1 (No. 1), 22 atoms in the conventional cell
Cell: a = 4.982 Å, b = 4.993 Å, c = 9.947 Å, α = 79.69 °, β = 84.44 °, γ = 61.65 °
Li ×1 at 0.0783 0.6411 0.2403; neighbours 6 O at 2.03–2.23 Å
Li ×1 at 0.7129 0.1737 0.7503; neighbours 6 O at 2.05–2.29 Å
Li ×1 at 0.4423 0.9342 0.2564; neighbours 5 O at 2.04–2.24 Å
Li ×1 at 0.0400 0.5433 0.7563; neighbours 6 O at 1.97–2.45 Å
Mn ×1 at 0.7414 0.2262 0.4787; neighbours 6 O at 1.92–2.24 Å
Mn ×1 at 0.7343 0.7489 0.9999; neighbours 6 O at 1.86–1.94 Å
Mn ×1 at 0.4058 0.4170 0.9996; neighbours 6 O at 1.92–2.19 Å
Mn ×1 at 0.0737 0.5542 0.4977; neighbours 6 O at 1.86–1.94 Å
Fe ×1 at 0.0642 0.0790 0.9999; neighbours 6 O at 2.00–2.02 Å
Fe ×1 at 0.3955 0.8782 0.5275; neighbours 6 O at 1.94–2.18 Å
O ×1 at 0.7502 0.5983 0.3929; neighbours 2 Mn at 1.91 Å, 2 Li at 2.04–2.18 Å, 1 Fe at 2.18 Å
O ×1 at 0.7354 0.4568 0.8945; neighbours 2 Mn at 1.93 Å, 1 Fe at 2.01 Å, 2 Li at 2.09–2.23 Å
O ×1 at 0.4038 0.7086 0.1039; neighbours 2 Mn at 1.93 Å, 1 Fe at 2.01 Å, 2 Li at 2.12 Å
O ×1 at 0.0313 0.2144 0.6025; neighbours 2 Mn at 1.92–1.96 Å, 1 Fe at 1.99 Å, 2 Li at 2.11–2.45 Å
O ×1 at 0.0250 0.8076 0.8854; neighbours 2 Mn at 1.86–2.19 Å, 2 Li at 1.97–2.10 Å, 1 Fe at 2.00 Å
O ×1 at 0.0649 0.3967 0.1006; neighbours 2 Mn at 1.92 Å, 1 Fe at 2.02 Å, 1 Li at 2.03 Å
O ×1 at 0.7586 0.8557 0.5999; neighbours 2 Mn at 1.94–1.99 Å, 1 Fe at 1.96 Å, 2 Li at 2.07–2.29 Å
O ×1 at 0.3877 0.2630 0.3961; neighbours 2 Mn at 1.91–1.93 Å, 1 Fe at 2.11 Å, 2 Li at 2.23 Å
O ×1 at 0.7490 0.9968 0.1145; neighbours 2 Mn at 1.86–2.18 Å, 1 Fe at 2.01 Å, 2 Li at 2.06 Å
O ×1 at 0.3712 0.5118 0.6164; neighbours 2 Mn at 1.89–2.24 Å, 1 Fe at 1.94 Å, 2 Li at 2.02–2.10 Å
O ×1 at 0.1158 0.8777 0.3889; neighbours 2 Mn at 1.86–2.11 Å, 1 Fe at 2.05 Å, 2 Li at 2.09–2.12 Å
O ×1 at 0.4191 0.1168 0.8980; neighbours 2 Mn at 1.93–1.94 Å, 1 Fe at 2.02 Å, 2 Li at 2.05–2.39 Å
Volume 107.1 Å³ per formula unit, formation energy -21.88 eV per formula unit

---

### Li3MnFe2O6
Space group P-1 (No. 2), 12 atoms in the conventional cell
Cell: a = 2.960 Å, b = 5.913 Å, c = 6.499 Å, α = 102.81 °, β = 102.83 °, γ = 92.44 °
Li ×1 at 0.0000 0.0000 0.0000; neighbours 6 O at 2.08–2.18 Å
Li ×2 at 0.3172 0.6713 0.6712; neighbours 6 O at 2.06–2.30 Å
Mn ×1 at 0.0000 0.5000 0.0000; neighbours 6 O at 1.92–2.20 Å
Fe ×2 at 0.3434 0.1646 0.6698; neighbours 6 O at 1.99–2.06 Å
O ×2 at 0.8612 0.4048 0.6826; neighbours 1 Mn at 1.96 Å, 2 Fe at 2.02–2.06 Å, 3 Li at 2.06–2.30 Å
O ×2 at 0.1780 0.0736 0.3431; neighbours 3 Fe at 2.01–2.04 Å, 3 Li at 2.11–2.15 Å
O ×2 at 0.4587 0.7424 0.0070; neighbours 2 Mn at 1.92–2.20 Å, 1 Fe at 1.99 Å, 3 Li at 2.07–2.18 Å
Volume 107.7 Å³ per formula unit, formation energy -24.40 eV per formula unit